## Crystal structures (computed, ±0.05 eV/atom)

### InH6P2NO8
Space group P2_1/c (No. 14), 72 atoms in the conventional cell
Cell: a = 9.647 Å, b = 8.179 Å, c = 9.556 Å, β = 115.87 °
In ×4 at 0.7450 0.3799 0.5128; neighbours 6 O at 2.11–2.17 Å
P ×4 at 0.9136 0.0658 0.7704; neighbours 4 O at 1.52–1.58 Å
P ×4 at 0.5143 0.1829 0.1833; neighbours 4 O at 1.51–1.59 Å
H ×4 at 0.4973 0.3392 0.9932; neighbours 1 O at 0.98 Å
H ×4 at 0.7402 0.8987 0.7656; neighbours 1 O at 0.98 Å
H ×4 at 0.1578 0.0150 0.5155; neighbours 1 N at 1.03 Å
H ×4 at 0.0442 0.1802 0.5009; neighbours 1 N at 1.03 Å
H ×4 at 0.1530 0.0986 0.6745; neighbours 1 N at 1.03 Å
H ×4 at 0.2325 0.1998 0.5735; neighbours 1 N at 1.02 Å
N ×4 at 0.1468 0.1220 0.5662; neighbours 4 H at 1.02 Å
O ×4 at 0.3575 0.0963 0.1241; neighbours 1 P at 1.54 Å, 1 In at 2.17 Å
O ×4 at 0.6318 0.0824 0.1563; neighbours 1 P at 1.51 Å, 1 In at 2.12 Å
O ×4 at 0.8280 0.8954 0.7392; neighbours 1 H at 0.98 Å, 1 P at 1.58 Å
O ×4 at 0.8519 0.1557 0.6158; neighbours 1 P at 1.52 Å, 1 In at 2.12 Å
O ×4 at 0.0826 0.0279 0.8196; neighbours 1 P at 1.52 Å, 1 In at 2.11 Å
O ×4 at 0.8849 0.1579 0.8931; neighbours 1 P at 1.52 Å, 1 In at 2.14 Å
O ×4 at 0.5615 0.2324 0.3515; neighbours 1 P at 1.52 Å, 1 In at 2.14 Å
O ×4 at 0.4879 0.3499 0.0909; neighbours 1 H at 0.98 Å, 1 P at 1.59 Å
Volume 169.6 Å³ per formula unit, formation energy -1.687 eV/atom

### Tc2ZnSi
Space group Imm2 (No. 44), 8 atoms in the conventional cell
Cell: a = 2.854 Å, b = 7.897 Å, c = 4.909 Å
Zn ×2 at 0.5000 0.0000 0.6913; neighbours 6 Tc at 2.57–2.63 Å, 2 Si at 2.67 Å, 2 Zn at 2.85 Å
Si ×2 at 0.0000 0.0000 0.1512; neighbours 6 Tc at 2.49–2.63 Å, 2 Zn at 2.67 Å
Tc ×4 at 0.0000 0.2659 0.8288; neighbours 3 Si at 2.49–2.63 Å, 3 Zn at 2.57–2.63 Å, 6 Tc at 2.85 Å
Volume 55.3 Å³ per formula unit, formation energy -0.074 eV/atom

### Os4C13S2O12
Space group P-1 (No. 2), 62 atoms in the conventional cell
Cell: a = 7.577 Å, b = 9.932 Å, c = 14.577 Å, α = 95.02 °, β = 93.26 °, γ = 109.54 °
Os ×2 at 0.4642 0.6379 0.6643; neighbours 4 C at 1.91–2.14 Å, 1 S at 2.45 Å
Os ×2 at 0.8192 0.2252 0.1333; neighbours 4 C at 1.92–2.14 Å, 1 S at 2.41 Å
Os ×2 at 0.8478 0.4875 0.2326; neighbours 4 C at 1.91–2.19 Å, 1 S at 2.44 Å
Os ×2 at 0.3256 0.8692 0.7008; neighbours 4 C at 1.91–2.19 Å, 1 S at 2.44 Å
C ×2 at 0.9308 0.4115 0.8250; neighbours 1 O at 1.14 Å, 1 Os at 1.93 Å
C ×2 at 0.6748 0.1243 0.4297; neighbours 1 O at 1.14 Å, 1 Os at 1.91 Å
C ×2 at 0.5800 0.0011 0.7231; neighbours 1 O at 1.14 Å, 1 Os at 1.92 Å
C ×2 at 0.7010 0.5806 0.1675; neighbours 1 O at 1.14 Å, 1 Os at 1.93 Å
C ×2 at 0.3320 0.2488 0.4000; neighbours 1 O at 1.14 Å, 1 Os at 1.93 Å
C ×2 at 0.9891 0.6758 0.9415; neighbours 1 O at 1.14 Å, 1 Os at 1.92 Å
C ×2 at 0.1205 0.9468 0.8936; neighbours 1 O at 1.14 Å, 1 Os at 1.93 Å
C ×2 at 0.3838 0.7194 0.7900; neighbours 1 S at 1.75 Å, 4 Os at 2.14–2.19 Å
C ×2 at 0.9266 0.6332 0.3356; neighbours 1 O at 1.14 Å, 1 Os at 1.91 Å
C ×2 at 0.7726 0.9754 0.2876; neighbours 1 O at 1.14 Å, 1 Os at 1.92 Å
C ×2 at 0.3673 0.8244 0.9701; neighbours 1 O at 1.14 Å, 1 Os at 1.92 Å
C ×2 at 0.5340 0.4687 0.6622; neighbours 1 O at 1.14 Å, 1 Os at 1.92 Å
C ×2 at 0.7023 0.4275 0.4460; neighbours 1 O at 1.14 Å, 1 Os at 1.91 Å
S ×2 at 0.9800 0.3124 0.2857; neighbours 3 Os at 2.41–2.44 Å
S ×2 at 0.6157 0.7313 0.8209; neighbours 1 C at 1.75 Å, 1 Os at 2.45 Å
O ×2 at 0.8009 0.3483 0.8589; neighbours 1 C at 1.14 Å
O ×2 at 0.1234 0.3830 0.0132; neighbours 1 C at 1.14 Å
O ×2 at 0.9162 0.9518 0.0898; neighbours 1 C at 1.14 Å
O ×2 at 0.6111 0.6334 0.1292; neighbours 1 C at 1.14 Å
O ×2 at 0.5703 0.3660 0.6648; neighbours 1 C at 1.14 Å
O ×2 at 0.3263 0.8787 0.4922; neighbours 1 C at 1.14 Å
O ×2 at 0.2687 0.9216 0.2642; neighbours 1 C at 1.14 Å
O ×2 at 0.0269 0.2829 0.6012; neighbours 1 C at 1.14 Å
O ×2 at 0.4820 0.8511 0.0298; neighbours 1 C at 1.14 Å
O ×2 at 0.1991 0.5325 0.4874; neighbours 1 C at 1.14 Å
O ×2 at 0.1728 0.1187 0.7181; neighbours 1 C at 1.14 Å
O ×2 at 0.2157 0.1775 0.4388; neighbours 1 C at 1.14 Å
Volume 512.8 Å³ per formula unit, formation energy -0.619 eV/atom

### Sr3La4O9
Space group P1 (No. 1), 32 atoms in the conventional cell
Cell: a = 7.239 Å, b = 9.463 Å, c = 9.808 Å, α = 77.13 °, β = 75.72 °, γ = 70.57 °
Sr ×1 at 0.7058 0.5110 0.8363; neighbours 6 O at 2.40–2.86 Å
Sr ×1 at 0.8948 0.8382 0.6557; neighbours 5 O at 2.35–3.35 Å
Sr ×1 at 0.6065 0.1336 0.3391; neighbours 5 O at 2.39–2.64 Å
Sr ×1 at 0.5803 0.5843 0.4876; neighbours 6 O at 2.40–3.18 Å
Sr ×1 at 0.0784 0.7234 0.0013; neighbours 5 O at 2.30–2.49 Å
Sr ×1 at 0.9130 0.2343 0.5985; neighbours 6 O at 2.41–3.02 Å
La ×1 at 0.5125 0.8163 0.0467; neighbours 6 O at 2.31–2.61 Å
La ×1 at 0.0038 0.1119 0.9745; neighbours 6 O at 2.33–2.81 Å
La ×1 at 0.1900 0.9865 0.3352; neighbours 6 O at 2.38–2.66 Å
La ×1 at 0.3554 0.2597 0.6694; neighbours 5 O at 2.28–2.54 Å
La ×1 at 0.8577 0.4351 0.1835; neighbours 6 O at 2.40–2.57 Å
La ×1 at 0.3518 0.8743 0.6924; neighbours 6 O at 2.31–2.65 Å
La ×1 at 0.4117 0.2542 0.0244; neighbours 6 O at 2.37–2.89 Å
La ×1 at 0.2221 0.5593 0.3232; neighbours 6 O at 2.30–3.14 Å
O ×1 at 0.6713 0.7204 0.6266; neighbours 1 La at 2.31 Å, 3 Sr at 2.35–2.52 Å
O ×1 at 0.8649 0.0593 0.4754; neighbours 1 La at 2.38 Å, 3 Sr at 2.39–2.41 Å
O ×1 at 0.1420 0.8525 0.1698; neighbours 4 La at 2.42–2.81 Å, 1 Sr at 2.47 Å
O ×1 at 0.4568 0.3772 0.4399; neighbours 2 La at 2.30–2.34 Å, 2 Sr at 2.51–2.58 Å
O ×1 at 0.0301 0.3099 0.7836; neighbours 2 La at 2.28–2.36 Å, 2 Sr at 2.50 Å
O ×1 at 0.6946 0.2860 0.0843; neighbours 3 La at 2.39–2.57 Å, 2 Sr at 2.64–2.86 Å
O ×1 at 0.8212 0.6331 0.9787; neighbours 3 Sr at 2.36–3.35 Å, 2 La at 2.38–2.42 Å
O ×1 at 0.2347 0.7673 0.5280; neighbours 2 Sr at 2.41–2.52 Å, 3 La at 2.47–3.14 Å
O ×1 at 0.5321 0.6324 0.2460; neighbours 3 La at 2.31–2.51 Å, 1 Sr at 2.40 Å
O ×1 at 0.3734 0.0490 0.8612; neighbours 5 La at 2.41–2.89 Å
O ×1 at 0.1013 0.1961 0.1443; neighbours 4 La at 2.33–2.44 Å
O ×1 at 0.5029 0.0202 0.1759; neighbours 3 La at 2.37–2.51 Å, 1 Sr at 2.48 Å
O ×1 at 0.9304 0.4543 0.4034; neighbours 2 La at 2.40–2.51 Å, 2 Sr at 2.44–2.51 Å
O ×1 at 0.5623 0.3366 0.7649; neighbours 2 La at 2.32–2.57 Å, 3 Sr at 2.51–3.18 Å
O ×1 at 0.4059 0.7085 0.9021; neighbours 2 Sr at 2.30–2.40 Å, 2 La at 2.31 Å
O ×1 at 0.1992 0.4713 0.1294; neighbours 3 La at 2.30–2.52 Å, 1 Sr at 2.42 Å
O ×1 at 0.0014 0.9515 0.8161; neighbours 2 La at 2.41–2.47 Å, 3 Sr at 2.47–3.02 Å
O ×1 at 0.3028 0.0966 0.5171; neighbours 3 La at 2.39–2.66 Å, 2 Sr at 2.52–2.68 Å
Volume 303.4 Å³ per formula unit, formation energy -3.284 eV/atom

### BaMgCo2HoO6
Space group Cm (No. 8), 22 atoms in the conventional cell
Cell: a = 10.828 Å, b = 3.924 Å, c = 7.514 Å, β = 105.62 °
Ba ×2 at 0.2365 0.5000 0.5871; neighbours 9 O at 2.57–3.55 Å
Ho ×2 at 0.2234 0.0000 0.1440; neighbours 6 O at 2.17–2.38 Å
Mg ×2 at 0.4365 0.0000 0.9285; neighbours 5 O at 1.96–2.10 Å
Co ×2 at 0.0547 0.0000 0.7418; neighbours 4 O at 1.96–2.05 Å
Co ×2 at 0.4634 0.5000 0.2366; neighbours 5 O at 1.79–2.06 Å
O ×2 at 0.0037 0.0000 0.9843; neighbours 2 Co at 2.04–2.06 Å, 2 Mg at 2.10 Å, 1 Ho at 2.36 Å, 1 Ba at 3.55 Å
O ×2 at 0.1219 0.0000 0.3881; neighbours 1 Co at 1.79 Å, 1 Ho at 2.38 Å, 2 Ba at 2.57 Å
O ×2 at 0.4984 0.0000 0.6989; neighbours 1 Mg at 2.01 Å, 2 Co at 2.05 Å, 3 Ba at 2.92–3.36 Å
O ×2 at 0.2413 0.0000 0.8458; neighbours 1 Co at 1.96 Å, 1 Mg at 2.04 Å, 1 Ho at 2.30 Å, 2 Ba at 2.75 Å
O ×2 at 0.4341 0.0000 0.1884; neighbours 1 Mg at 1.96 Å, 2 Co at 2.00 Å, 1 Ho at 2.21 Å
O ×2 at 0.2868 0.5000 0.2565; neighbours 1 Co at 1.96 Å, 2 Ho at 2.17 Å, 1 Ba at 2.68 Å
Volume 153.7 Å³ per formula unit, formation energy -2.361 eV/atom

### Ba10Pr5Sn3Nb2O30
Space group P-1 (No. 2), 50 atoms in the conventional cell
Cell: a = 8.478 Å, b = 10.400 Å, c = 10.460 Å, α = 80.11 °, β = 66.16 °, γ = 65.96 °
Ba ×2 at 0.3457 0.1025 0.7056; neighbours 12 O at 2.75–3.38 Å
Ba ×2 at 0.9478 0.6997 0.8997; neighbours 12 O at 2.79–3.29 Å
Ba ×2 at 0.7537 0.4982 0.5002; neighbours 12 O at 2.74–3.30 Å
Ba ×2 at 0.5472 0.3010 0.0988; neighbours 12 O at 2.76–3.29 Å
Ba ×2 at 0.1545 0.8973 0.2959; neighbours 12 O at 2.81–3.40 Å
Pr ×2 at 0.3976 0.4023 0.8002; neighbours 6 O at 2.19–2.27 Å
Pr ×1 at 0.0000 0.0000 0.0000; neighbours 6 O at 2.18–2.28 Å
Pr ×2 at 0.7994 0.8003 0.5996; neighbours 6 O at 2.27–2.36 Å
Nb ×2 at 0.6975 0.1992 0.4008; neighbours 6 O at 1.94–2.05 Å
Sn ×2 at 0.0998 0.6010 0.1982; neighbours 6 O at 2.03–2.09 Å
Sn ×1 at 0.5000 0.0000 0.0000; neighbours 6 O at 2.02–2.08 Å
O ×2 at 0.9568 0.7032 0.3840; neighbours 1 Sn at 2.03 Å, 1 Pr at 2.27 Å, 4 Ba at 2.93–3.07 Å
O ×2 at 0.7542 0.4936 0.9958; neighbours 1 Sn at 2.07 Å, 1 Pr at 2.20 Å, 4 Ba at 2.98–3.01 Å
O ×2 at 0.5567 0.3004 0.5867; neighbours 1 Nb at 2.03 Å, 1 Pr at 2.27 Å, 4 Ba at 2.96–3.05 Å
O ×2 at 0.3609 0.0930 0.1891; neighbours 1 Sn at 2.02 Å, 1 Pr at 2.27 Å, 4 Ba at 2.98–3.01 Å
O ×2 at 0.1608 0.8949 0.7866; neighbours 1 Nb at 2.01 Å, 1 Pr at 2.28 Å, 4 Ba at 2.98–3.04 Å
O ×2 at 0.8510 0.6269 0.1833; neighbours 1 Sn at 2.08 Å, 1 Pr at 2.19 Å, 4 Ba at 2.79–3.26 Å
O ×2 at 0.6500 0.4224 0.7899; neighbours 1 Sn at 2.09 Å, 1 Pr at 2.19 Å, 4 Ba at 2.84–3.16 Å
O ×2 at 0.4610 0.2409 0.3808; neighbours 1 Nb at 1.96 Å, 1 Pr at 2.34 Å, 4 Ba at 2.74–3.38 Å
O ×2 at 0.2490 0.0227 0.9909; neighbours 1 Sn at 2.08 Å, 1 Pr at 2.18 Å, 4 Ba at 2.83–3.20 Å
O ×2 at 0.0653 0.8331 0.5825; neighbours 1 Nb at 1.97 Å, 1 Pr at 2.35 Å, 4 Ba at 2.81–3.29 Å
O ×2 at 0.1126 0.4121 0.2938; neighbours 1 Sn at 2.03 Å, 1 Pr at 2.27 Å, 4 Ba at 2.80–3.21 Å
O ×2 at 0.9167 0.2059 0.9019; neighbours 1 Sn at 2.08 Å, 1 Pr at 2.18 Å, 4 Ba at 2.83–3.18 Å
O ×2 at 0.6920 0.0222 0.4946; neighbours 1 Nb at 1.94 Å, 1 Pr at 2.36 Å, 4 Ba at 2.75–3.40 Å
O ×2 at 0.5206 0.8051 0.0988; neighbours 1 Sn at 2.08 Å, 1 Pr at 2.20 Å, 4 Ba at 2.81–3.18 Å
O ×2 at 0.3055 0.6108 0.6955; neighbours 1 Nb at 2.05 Å, 1 Pr at 2.24 Å, 4 Ba at 2.79–3.30 Å
Volume 770.3 Å³ per formula unit, formation energy -3.102 eV/atom